Crystal structures (calculated, from a machine-learned potential, ±5 kJ/mol per atom)

### Li3Co2O5
Space group P-1 (No. 2), 20 atoms in the conventional cell
Cell: a = 2.802 Å, b = 7.503 Å, c = 7.922 Å, α = 104.55 °, β = 90.16 °, γ = 100.62 °
Li ×2 at 0.6908 0.3942 0.5973; neighbours 6 O at 1.95–2.15 Å
Li ×2 at 0.9054 0.8039 0.2147; neighbours 6 O at 2.03–2.18 Å
Li ×1 at 0.5000 0.0000 0.0000; neighbours 6 O at 1.97–2.10 Å
Li ×1 at 0.5000 0.0000 0.5000; neighbours 6 O at 2.00–2.03 Å
Co ×2 at 0.8948 0.8042 0.6951; neighbours 6 O at 1.78–1.95 Å
Co ×2 at 0.2989 0.6008 0.9004; neighbours 6 O at 1.90–1.91 Å
O ×2 at 0.3025 0.6213 0.6663; neighbours 3 Co at 1.90–1.92 Å, 3 Li at 2.06–2.15 Å
O ×2 at 0.5071 0.0205 0.2528; neighbours 2 Co at 1.86–1.90 Å, 4 Li at 1.97–2.10 Å
O ×2 at 0.7080 0.4180 0.8640; neighbours 3 Co at 1.91 Å, 3 Li at 2.07–2.13 Å
O ×2 at 0.9010 0.7948 0.4681; neighbours 1 Co at 1.78 Å, 5 Li at 1.95–2.03 Å
O ×2 at 0.1120 0.2184 0.0651; neighbours 3 Co at 1.90–1.95 Å, 3 Li at 2.09–2.18 Å
Volume 79.1 Å³ per formula unit, formation energy -1656 kJ/mol

### Dy2S2O
Space group P2_1/c (No. 14), 20 atoms in the conventional cell
Cell: a = 8.213 Å, b = 6.883 Å, c = 6.804 Å, β = 99.68 °
Dy ×4 at 0.3620 0.9445 0.2499; neighbours 1 O at 2.24 Å, 6 S at 2.73–2.91 Å
Dy ×4 at 0.9239 0.8575 0.1832; neighbours 3 O at 2.24–2.28 Å, 4 S at 2.77–3.08 Å
S ×4 at 0.4228 0.2769 0.4695; neighbours 5 Dy at 2.73–2.92 Å
S ×4 at 0.8208 0.3643 0.9287; neighbours 5 Dy at 2.76–3.08 Å
O ×4 at 0.8832 0.9129 0.8512; neighbours 4 Dy at 2.24–2.28 Å
Volume 94.8 Å³ per formula unit, formation energy -1425 kJ/mol

### La2Sn2O7
Space group Fd-3m (No. 227), 88 atoms in the conventional cell, origin choice 2
Cell: a = 10.666 Å
La ×16 at 0.2500 0.7500 0.5000; neighbours 8 O at 2.31–2.62 Å
Sn ×16 at 0.2500 0.2500 0.5000; neighbours 6 O at 2.07 Å
O ×8 at 0.1250 0.6250 0.6250; neighbours 4 La at 2.31 Å
O ×48 at 0.1250 0.4202 0.1250; neighbours 2 Sn at 2.07 Å, 2 La at 2.62 Å
Volume 151.7 Å³ per formula unit, formation energy -3088 kJ/mol
Same arrangement of atoms: Nd2Pt2O7, Tb2Ti2O7, Ho2Sn2O7, La2Pt2O7

### Na18Ca8Nb4Si9S9O72
Space group P1 (No. 1), 120 atoms in the conventional cell
Cell: a = 9.035 Å, b = 9.062 Å, c = 22.415 Å, α = 87.48 °, β = 87.96 °, γ = 60.42 °
Na: neighbours 5 to 8 O at 2.16–3.05 Å
Ca: neighbours 6 to 7 O at 2.17–3.04 Å
Nb: neighbours 6 O at 1.79–2.31 Å
Si: neighbours 4 O at 1.57–1.77 Å
S: neighbours 4 O at 1.43–1.53 Å
O: neighbours 0 to 1 Si at 1.57–1.77 Å, 0 to 2 Ca at 2.17–3.04 Å, 0 to 4 Na at 2.16–3.05 Å, 0 to 1 S at 1.43–1.53 Å, 0 to 1 Nb at 1.79–2.31 Å
Volume 1594.3 Å³ per formula unit, formation energy -28926 kJ/mol

### YbHoPt2
Space group Fm-3m (No. 225), 16 atoms in the conventional cell
Cell: a = 6.848 Å
Yb ×4 at 0.5000 0.0000 0.5000; neighbours 8 Pt at 2.97 Å, 6 Ho at 3.42 Å
Ho ×4 at 0.0000 0.0000 0.5000; neighbours 8 Pt at 2.97 Å, 6 Yb at 3.42 Å
Pt ×8 at 0.2500 0.7500 0.7500; neighbours 4 Ho at 2.97 Å, 4 Yb at 2.97 Å
Volume 80.3 Å³ per formula unit, formation energy -415 kJ/mol
Same arrangement of atoms: PmNdGa2, PrNdTl2, TiPdZn2, YbPrAu2

### BeTmCu4
Space group R3m (No. 160), 18 atoms in the conventional cell
Cell: a = 4.923 Å, c = 11.481 Å
Tm ×3 at 0.0000 0.0000 0.0019; neighbours 13 Cu at 2.81–2.99 Å, 3 Be at 2.90 Å
Be ×3 at 0.0000 0.0000 0.6201; neighbours 6 Cu at 2.33–2.43 Å, 3 Tm at 2.90 Å
Cu ×9 at 0.1649 0.3298 0.4578; neighbours 2 Be at 2.33–2.43 Å, 7 Cu at 2.44–2.88 Å, 3 Tm at 2.81–2.84 Å
Cu ×3 at 0.0000 0.0000 0.2547; neighbours 9 Cu at 2.72–2.88 Å, 4 Tm at 2.90–2.99 Å
Volume 80.3 Å³ per formula unit, formation energy -101 kJ/mol

### ErP
Space group Pm-3m (No. 221), 2 atoms in the conventional cell
Cell: a = 3.407 Å
Er ×1 at 0.0000 0.0000 0.0000; neighbours 8 P at 2.95 Å, 6 Er at 3.41 Å
P ×1 at 0.5000 0.5000 0.5000; neighbours 8 Er at 2.95 Å
Volume 39.5 Å³ per formula unit, formation energy -237 kJ/mol
Same arrangement of atoms: SrTl, LaZn, SrCd, PrIn

### YCuSi
Space group P6_3/mmc (No. 194), 6 atoms in the conventional cell
Cell: a = 4.125 Å, c = 7.452 Å
Y ×2 at 0.0000 0.0000 0.5000; neighbours 6 Cu at 3.02 Å, 6 Si at 3.02 Å, 8 Y at 3.73–4.13 Å
Cu ×2 at 0.3333 0.6667 0.2500; neighbours 3 Si at 2.38 Å, 6 Y at 3.02 Å
Si ×2 at 0.6667 0.3333 0.2500; neighbours 3 Cu at 2.38 Å, 6 Y at 3.02 Å
Volume 54.9 Å³ per formula unit, formation energy -209 kJ/mol
Same arrangement of atoms: SmCuSi, LiSrP, TbCuSi, CeAuSb